Crystal structures (computed, ±0.05 eV/atom)

Mg6CeZn
Space group Pm (No. 6), 8 atoms in the conventional cell
Cell: a = 6.037 Å, b = 4.943 Å, c = 6.577 Å, β = 105.04 °
Ce ×1 at 0.6264 0.5000 0.4085; neighbours 2 Zn at 3.08–3.27 Å, 13 Mg at 3.29–4.26 Å, 2 Ce at 4.94 Å
Mg ×1 at 0.1631 0.5000 0.7977; neighbours 8 Mg at 3.02–3.21 Å, 1 Zn at 3.12 Å, 3 Ce at 3.57–4.26 Å
Mg ×1 at 0.6848 0.5000 0.9243; neighbours 1 Zn at 2.86 Å, 6 Mg at 3.04–3.21 Å, 2 Ce at 3.29–3.32 Å
Mg ×1 at 0.3474 0.0000 0.0880; neighbours 7 Mg at 3.11–3.30 Å, 2 Zn at 3.22 Å, 2 Ce at 3.40 Å
Mg ×1 at 0.8809 0.0000 0.2217; neighbours 2 Zn at 2.78 Å, 7 Mg at 3.11–3.32 Å, 2 Ce at 3.31 Å
Mg ×1 at 0.3319 0.0000 0.5834; neighbours 7 Mg at 3.11–3.30 Å, 2 Ce at 3.41 Å
Mg ×1 at 0.8659 0.0000 0.7225; neighbours 9 Mg at 3.02–3.32 Å, 2 Ce at 3.30 Å
Zn ×1 at 0.0997 0.5000 0.2539; neighbours 6 Mg at 2.78–3.22 Å, 2 Ce at 3.08–3.27 Å
Volume 189.6 Å³ per formula unit, formation energy -0.043 eV/atom

YbPO4
Space group I4_1/amd (No. 141), 24 atoms in the conventional cell, origin choice 2
Cell: a = 6.800 Å, c = 5.950 Å
Yb ×4 at 0.0000 0.7500 0.1250; neighbours 8 O at 2.26–2.34 Å
P ×4 at 0.0000 0.2500 0.3750; neighbours 4 O at 1.54 Å
O ×16 at 0.1761 0.2500 0.5367; neighbours 1 P at 1.54 Å, 2 Yb at 2.26–2.34 Å
Volume 68.8 Å³ per formula unit, formation energy -3.296 eV/atom

Ag8S
Space group F-43m (No. 216), 36 atoms in the conventional cell
Cell: a = 8.941 Å
Ag ×16 at 0.6260 0.6260 0.3740; neighbours 12 Ag at 3.14–3.19 Å
Ag ×16 at 0.1463 0.6463 0.3537; neighbours 1 S at 2.27 Å, 9 Ag at 2.62–3.18 Å
S ×4 at 0.0000 0.0000 0.0000; neighbours 4 Ag at 2.27 Å
Volume 178.7 Å³ per formula unit, formation energy 0.318 eV/atom

Crystal structures (±1.2 kcal/mol per atom)

### SCl
Space group Fdd2 (No. 43), 64 atoms in the conventional cell
Cell: a = 17.043 Å, b = 21.096 Å, c = 4.673 Å
S ×16 at 0.8234 0.9325 0.5057; neighbours 1 S at 1.95 Å, 1 Cl at 2.07 Å
S ×16 at 0.7309 0.9068 0.2897; neighbours 1 S at 1.95 Å, 1 Cl at 2.08 Å
Cl ×16 at 0.8830 0.9975 0.2541; neighbours 1 S at 2.07 Å
Cl ×16 at 0.7670 0.8346 0.0179; neighbours 1 S at 2.08 Å
Volume 52.5 Å³ per formula unit, formation energy −10 kcal/mol

---

### Bi9Si6O26
Space group P1 (No. 1), 41 atoms in the conventional cell
Cell: a = 7.227 Å, b = 9.537 Å, c = 9.564 Å, α = 60.63 °, β = 89.71 °, γ = 89.65 °
Si ×1 at 0.7406 0.3813 0.5986; neighbours 4 O at 1.60–1.64 Å
Si ×1 at 0.2371 0.4068 0.9767; neighbours 4 O at 1.59–1.65 Å
Si ×1 at 0.2449 0.9754 0.6175; neighbours 4 O at 1.59–1.64 Å
Si ×1 at 0.7380 0.0183 0.3827; neighbours 4 O at 1.61–1.65 Å
Si ×1 at 0.7415 0.5998 0.0230; neighbours 4 O at 1.60–1.65 Å
Si ×1 at 0.2402 0.6177 0.4043; neighbours 4 O at 1.59–1.64 Å
Bi ×1 at 0.2992 0.7791 0.0104; neighbours 5 O at 2.12–2.80 Å
Bi ×1 at 0.7986 0.0208 0.7419; neighbours 6 O at 2.16–2.81 Å
Bi ×1 at 0.7800 0.7386 0.2450; neighbours 7 O at 2.10–2.91 Å
Bi ×1 at 0.9593 0.6703 0.6644; neighbours 6 O at 2.19–2.74 Å
Bi ×1 at 0.0539 0.3296 0.3359; neighbours 6 O at 2.10–2.86 Å
Bi ×1 at 0.4752 0.6512 0.6855; neighbours 7 O at 2.19–2.73 Å
Bi ×1 at 0.3053 0.2258 0.7727; neighbours 5 O at 2.11–2.90 Å
Bi ×1 at 0.2987 0.0025 0.2362; neighbours 5 O at 2.08–2.81 Å
Bi ×1 at 0.7814 0.2417 0.0159; neighbours 7 O at 2.10–2.90 Å
O ×1 at 0.5829 0.2433 0.6965; neighbours 1 Si at 1.64 Å, 2 Bi at 2.11–2.49 Å
O ×1 at 0.9193 0.2633 0.6255; neighbours 1 Si at 1.64 Å, 2 Bi at 2.20–2.70 Å
O ×1 at 0.0372 0.9134 0.6879; neighbours 1 Si at 1.63 Å, 2 Bi at 2.19–2.50 Å
O ×1 at 0.3861 0.9311 0.7665; neighbours 1 Si at 1.63 Å, 2 Bi at 2.15–2.90 Å
O ×1 at 0.2718 0.6023 0.8829; neighbours 1 Si at 1.65 Å, 2 Bi at 2.25–2.53 Å
O ×1 at 0.7632 0.6956 0.8277; neighbours 1 Si at 1.64 Å, 3 Bi at 2.20–2.81 Å
O ×1 at 0.7048 0.5019 0.4122; neighbours 1 Si at 1.60 Å, 1 Bi at 2.10 Å
O ×1 at 0.2471 0.1645 0.4998; neighbours 1 Si at 1.59 Å, 1 Bi at 2.11 Å
O ×1 at 0.0431 0.3717 0.9133; neighbours 1 Si at 1.63 Å, 2 Bi at 2.21–2.74 Å
O ×1 at 0.2402 0.4997 0.3310; neighbours 1 Si at 1.59 Å, 1 Bi at 2.10 Å
O ×1 at 0.4037 0.3386 0.9077; neighbours 1 Si at 1.65 Å, 3 Bi at 2.17–2.90 Å
O ×1 at 0.7196 0.0964 0.4978; neighbours 1 Si at 1.61 Å, 1 Bi at 2.16 Å
O ×1 at 0.3623 0.0116 0.0035; neighbours 3 Bi at 2.19–2.24 Å
O ×1 at 0.9246 0.9927 0.9614; neighbours 3 Bi at 2.18–2.86 Å
O ×1 at 0.3062 0.8700 0.5309; neighbours 1 Si at 1.64 Å, 2 Bi at 2.23–2.46 Å
O ×1 at 0.9136 0.6271 0.1180; neighbours 1 Si at 1.64 Å, 2 Bi at 2.19–2.76 Å
O ×1 at 0.7492 0.8215 0.4906; neighbours 1 Si at 1.64 Å, 3 Bi at 2.19–2.83 Å
O ×1 at 0.7571 0.4832 0.6948; neighbours 1 Si at 1.64 Å, 3 Bi at 2.22–2.80 Å
O ×1 at 0.5755 0.6945 0.0621; neighbours 1 Si at 1.65 Å, 2 Bi at 2.12–2.49 Å
O ×1 at 0.2972 0.5289 0.5943; neighbours 1 Si at 1.64 Å, 2 Bi at 2.19–2.54 Å
O ×1 at 0.2426 0.3215 0.1672; neighbours 1 Si at 1.59 Å, 2 Bi at 2.14–2.81 Å
O ×1 at 0.7132 0.4116 0.0868; neighbours 1 Si at 1.60 Å, 1 Bi at 2.10 Å
O ×1 at 0.9112 0.0987 0.2556; neighbours 1 Si at 1.65 Å, 2 Bi at 2.22–2.86 Å
O ×1 at 0.5723 0.0609 0.2509; neighbours 1 Si at 1.64 Å, 2 Bi at 2.08–2.55 Å
O ×1 at 0.3883 0.7619 0.3026; neighbours 1 Si at 1.64 Å, 3 Bi at 2.16–2.91 Å
O ×1 at 0.0378 0.7019 0.3884; neighbours 1 Si at 1.63 Å, 2 Bi at 2.24–2.57 Å
Volume 574.4 Å³ per formula unit, formation energy −1894 kcal/mol

---

### AuSeCl7
Space group P2_1/c (No. 14), 36 atoms in the conventional cell
Cell: a = 8.312 Å, b = 9.999 Å, c = 12.024 Å, β = 108.36 °
Au ×4 at 0.2247 0.0803 0.0514; neighbours 4 Cl at 2.26–2.31 Å
Se ×4 at 0.2394 0.7029 0.9955; neighbours 3 Cl at 2.14 Å
Cl ×4 at 0.4808 0.6903 0.9665; neighbours 1 Se at 2.15 Å
Cl ×4 at 0.3854 0.5880 0.6597; neighbours 1 Au at 2.28 Å
Cl ×4 at 0.1785 0.5400 0.3805; neighbours 1 Au at 2.31 Å
Cl ×4 at 0.0703 0.2477 0.4442; neighbours 1 Au at 2.29 Å
Cl ×4 at 0.2729 0.2979 0.7176; neighbours 1 Au at 2.26 Å
Cl ×4 at 0.2838 0.5510 0.1273; neighbours 1 Se at 2.14 Å
Cl ×4 at 0.1023 0.9110 0.3455; neighbours 1 Se at 2.14 Å
Volume 237.1 Å³ per formula unit, formation energy −80 kcal/mol

---

### Mg6CoNi
Space group Pm (No. 6), 8 atoms in the conventional cell
Cell: a = 5.869 Å, b = 4.674 Å, c = 5.955 Å, β = 117.49 °
Mg ×1 at 0.8582 0.0000 0.6382; neighbours 2 Ni at 2.86–3.07 Å, 2 Co at 2.90–3.12 Å, 8 Mg at 2.91–3.10 Å
Mg ×1 at 0.3131 0.0000 0.1809; neighbours 2 Co at 2.89–3.02 Å, 8 Mg at 2.89–3.10 Å, 2 Ni at 2.96–3.03 Å
Mg ×1 at 0.6756 0.5000 0.8350; neighbours 2 Co at 2.78 Å, 2 Ni at 2.81 Å, 8 Mg at 2.85–3.08 Å
Mg ×1 at 0.1516 0.5000 0.3555; neighbours 8 Mg at 2.78–3.17 Å, 2 Ni at 3.03 Å, 2 Co at 3.09 Å
Mg ×1 at 0.6599 0.5000 0.3149; neighbours 10 Mg at 2.78–3.26 Å, 2 Co at 2.83 Å
Mg ×1 at 0.1934 0.5000 0.8436; neighbours 10 Mg at 2.80–3.26 Å, 2 Ni at 2.82 Å
Co ×1 at 0.7720 0.0000 0.1171; neighbours 1 Ni at 2.45 Å, 10 Mg at 2.78–3.12 Å
Ni ×1 at 0.3760 0.0000 0.7149; neighbours 1 Co at 2.45 Å, 10 Mg at 2.81–3.07 Å
Volume 144.9 Å³ per formula unit, formation energy 24 kcal/mol